# Relaxed crystal structure (computed, ±0.7 kcal/mol per atom)

### TmAsS
Space group Pnma (No. 62), 12 atoms in the conventional cell
Cell: a = 16.564 Å, b = 3.760 Å, c = 3.786 Å
Tm ×4 at 0.8551 0.2500 0.7340; neighbours 5 S at 2.75–2.79 Å, 4 As at 3.01–3.07 Å
As ×4 at 0.5011 0.7500 0.7219; neighbours 4 As at 2.52–2.82 Å, 4 Tm at 3.01–3.07 Å
S ×4 at 0.6869 0.2500 0.7365; neighbours 5 Tm at 2.75–2.79 Å
Volume 59.0 Å³ per formula unit, formation energy -122 kcal/mol